Crystal structures (calculated, from a machine-learned potential, ±1.2 kcal/mol per atom)

### Na8Ba14CaN6
Space group P6_3/m (No. 176), 58 atoms in the conventional cell
Cell: a = 11.322 Å, c = 21.513 Å
Ba ×12 at 0.2911 0.0386 0.5499; neighbours 3 N at 2.74–2.79 Å, 1 Ca at 3.28 Å, 6 Ba at 3.77–4.15 Å, 4 Na at 4.08–4.60 Å
Ba ×12 at 0.3794 0.0513 0.1381; neighbours 1 N at 2.47 Å, 6 Na at 4.02–4.62 Å, 4 Ba at 4.05–4.15 Å
Ba ×4 at 0.0000 0.0000 0.3493; neighbours 3 N at 2.73 Å, 1 Ca at 3.24 Å, 7 Ba at 3.78–4.27 Å, 3 Na at 4.36 Å
Na ×6 at 0.3557 0.0453 0.7500; neighbours 2 Na at 3.86 Å, 10 Ba at 4.36–4.62 Å
Na ×4 at 0.6667 0.3333 0.4905; neighbours 1 Na at 3.75 Å, 9 Ba at 4.08–4.55 Å
Na ×2 at 0.6667 0.3333 0.2500; neighbours 6 Ba at 4.02 Å
Na ×4 at 0.6667 0.3333 0.8351; neighbours 5 Na at 3.66–3.86 Å, 6 Ba at 4.16–4.60 Å
Ca ×2 at 0.0000 0.0000 0.5000; neighbours 6 N at 2.55 Å, 8 Ba at 3.24–3.28 Å
N ×12 at 0.1958 0.0279 0.4316; neighbours 5 Ba at 2.47–2.79 Å, 1 Ca at 2.55 Å
Volume 1194.2 Å³ per formula unit, formation energy -243 kcal/mol

---

### Na21Ba14CaN6
Space group C2/m (No. 12), 84 atoms in the conventional cell
Cell: a = 21.272 Å, b = 12.526 Å, c = 16.129 Å, β = 129.55 °
Ba ×8 at 0.9917 0.7866 0.7742; neighbours 1 N at 2.48 Å, 9 Na at 4.04–4.74 Å, 4 Ba at 4.08–4.20 Å
Ba ×8 at 0.8837 0.7115 0.9059; neighbours 3 N at 2.72–2.81 Å, 1 Ca at 3.26 Å, 6 Ba at 3.74–4.14 Å, 6 Na at 4.02–4.43 Å
Ba ×4 at 0.3728 0.0000 0.7337; neighbours 3 N at 2.77 Å, 1 Ca at 3.31 Å, 6 Ba at 3.74–4.22 Å, 4 Na at 4.08–4.44 Å
Ba ×4 at 0.8993 0.5000 0.0893; neighbours 3 N at 2.72–2.80 Å, 1 Ca at 3.25 Å, 6 Ba at 3.74–4.12 Å, 6 Na at 4.02–4.52 Å
Ba ×4 at 0.8068 0.0000 0.2295; neighbours 1 N at 2.49 Å, 4 Ba at 4.12–4.22 Å, 8 Na at 4.15–4.47 Å
Na ×8 at 0.8519 0.6482 0.2805; neighbours 8 Na at 3.59–3.91 Å, 4 Ba at 4.24–4.47 Å
Na ×4 at 0.6772 0.5000 0.0256; neighbours 6 Na at 3.52–4.04 Å, 6 Ba at 4.15–4.34 Å
Na ×4 at 0.6949 0.5000 0.2905; neighbours 7 Na at 3.51–4.04 Å, 4 Ba at 4.32–4.38 Å
Na ×4 at 0.4456 0.0000 0.5491; neighbours 7 Na at 3.54–3.90 Å, 4 Ba at 4.14–4.74 Å
Na ×4 at 0.0000 0.8195 0.5000; neighbours 6 Na at 3.59–3.94 Å, 4 Ba at 4.27–4.56 Å
Na ×8 at 0.7014 0.2297 0.5552; neighbours 6 Na at 3.51–3.94 Å, 3 Ba at 4.22–4.44 Å
Na ×4 at 0.8685 0.0000 0.5310; neighbours 5 Na at 3.60–3.88 Å, 4 Ba at 4.04–4.15 Å
Na ×4 at 0.7500 0.7500 0.0000; neighbours 4 Na at 3.63–3.78 Å, 8 Ba at 4.02–4.39 Å
Na ×2 at 0.0000 0.0000 0.0000; neighbours 4 Na at 3.52–3.79 Å, 8 Ba at 4.09–4.43 Å
Ca ×2 at 0.5000 0.0000 0.0000; neighbours 6 N at 2.56 Å, 8 Ba at 3.25–3.31 Å
N ×4 at 0.8441 0.5000 0.8787; neighbours 5 Ba at 2.49–2.80 Å, 1 Ca at 2.56 Å
N ×8 at 0.0072 0.6441 0.1180; neighbours 5 Ba at 2.48–2.81 Å, 1 Ca at 2.56 Å
Volume 1656.8 Å³ per formula unit, formation energy -250 kcal/mol

---

### BaCa3Si10N12O6
Space group P1 (No. 1), 32 atoms in the conventional cell
Cell: a = 4.815 Å, b = 7.034 Å, c = 12.347 Å, α = 74.92 °, β = 83.22 °, γ = 70.36 °
Ba ×1 at 0.1327 0.0602 0.0064; neighbours 14 N at 2.76–3.60 Å
Ca ×1 at 0.5948 0.5934 0.5353; neighbours 6 O at 2.31–2.76 Å, 1 N at 2.91 Å
Ca ×1 at 0.9436 0.9154 0.5466; neighbours 6 O at 2.31–2.77 Å, 1 N at 2.79 Å
Ca ×1 at 0.3902 0.2446 0.4475; neighbours 6 O at 2.25–2.81 Å, 1 N at 2.88 Å
Si ×1 at 0.9954 0.1902 0.2633; neighbours 1 O at 1.61 Å, 3 N at 1.73–1.76 Å
Si ×1 at 0.0356 0.4166 0.7417; neighbours 1 O at 1.62 Å, 3 N at 1.72–1.76 Å
Si ×1 at 0.2390 0.7140 0.2635; neighbours 1 O at 1.61 Å, 3 N at 1.73–1.75 Å
Si ×1 at 0.2772 0.9337 0.7431; neighbours 1 O at 1.62 Å, 3 N at 1.72–1.75 Å
Si ×1 at 0.6161 0.9418 0.2833; neighbours 1 O at 1.62 Å, 3 N at 1.71–1.73 Å
Si ×1 at 0.6497 0.1831 0.7218; neighbours 1 O at 1.62 Å, 3 N at 1.72 Å
Si ×1 at 0.4596 0.4897 0.8752; neighbours 4 N at 1.66–1.77 Å
Si ×1 at 0.4422 0.3842 0.1294; neighbours 4 N at 1.67–1.76 Å
Si ×1 at 0.8172 0.6378 0.1304; neighbours 4 N at 1.67–1.76 Å
Si ×1 at 0.8338 0.7431 0.8753; neighbours 4 N at 1.66–1.77 Å
N ×1 at 0.0774 0.3880 0.1633; neighbours 3 Si at 1.73–1.76 Å, 1 Ba at 3.31 Å
N ×1 at 0.0996 0.5204 0.8442; neighbours 3 Si at 1.72–1.76 Å, 1 Ba at 3.30 Å
N ×1 at 0.8814 0.7569 0.2286; neighbours 3 Si at 1.71–1.75 Å, 1 Ba at 3.38 Å
N ×1 at 0.9095 0.9449 0.7691; neighbours 3 Si at 1.72–1.77 Å, 1 Ca at 2.79 Å, 1 Ba at 3.60 Å
N ×1 at 0.4683 0.6076 0.1602; neighbours 3 Si at 1.74–1.76 Å, 1 Ba at 3.24 Å
N ×1 at 0.4903 0.7399 0.8445; neighbours 3 Si at 1.72–1.75 Å, 1 Ba at 3.31 Å
N ×1 at 0.6570 0.1839 0.2328; neighbours 3 Si at 1.72–1.76 Å, 1 Ca at 2.88 Å, 1 Ba at 3.50 Å
N ×1 at 0.6921 0.3796 0.7697; neighbours 3 Si at 1.72–1.77 Å, 1 Ca at 2.91 Å, 1 Ba at 3.60 Å
N ×1 at 0.8512 0.7797 0.0012; neighbours 2 Si at 1.66 Å, 2 Ba at 2.76–3.36 Å
N ×1 at 0.2726 0.9614 0.2440; neighbours 3 Si at 1.73–1.76 Å, 1 Ba at 2.94 Å
N ×1 at 0.3005 0.1676 0.7602; neighbours 3 Si at 1.72–1.76 Å, 1 Ba at 3.02 Å
N ×1 at 0.5635 0.3450 0.0022; neighbours 2 Si at 1.66 Å, 2 Ba at 2.80–3.32 Å
O ×1 at 0.6511 0.8947 0.4172; neighbours 1 Si at 1.62 Å, 3 Ca at 2.31–2.46 Å
O ×1 at 0.6895 0.2385 0.5867; neighbours 1 Si at 1.62 Å, 3 Ca at 2.31–2.35 Å
O ×1 at 0.9898 0.1980 0.3926; neighbours 1 Si at 1.61 Å, 3 Ca at 2.27–2.81 Å
O ×1 at 0.0522 0.5560 0.6155; neighbours 1 Si at 1.62 Å, 3 Ca at 2.34–2.76 Å
O ×1 at 0.3255 0.5865 0.3898; neighbours 1 Si at 1.61 Å, 2 Ca at 2.25–2.36 Å
O ×1 at 0.3795 0.9067 0.6164; neighbours 1 Si at 1.62 Å, 4 Ca at 2.34–2.77 Å
Volume 380.1 Å³ per formula unit, formation energy -1477 kcal/mol